Relaxed crystal structures (calculated, ±0.05 eV per atom)

MnH20C22N10O6
Space group P2/c (No. 13), 118 atoms in the conventional cell
Cell: a = 7.225 Å, b = 11.539 Å, c = 15.055 Å, β = 101.00 °
Mn ×2 at 0.5000 0.3477 0.7500; neighbours 2 O at 2.17 Å, 4 N at 2.22–2.24 Å
H ×4 at 0.3330 0.3286 0.8997; neighbours 1 O at 0.98 Å
H ×4 at 0.5533 0.3208 0.9354; neighbours 1 O at 0.99 Å
H ×4 at 0.6653 0.5499 0.8773; neighbours 1 C at 1.08 Å
H ×4 at 0.5557 0.9310 0.8959; neighbours 1 C at 1.08 Å
H ×4 at 0.6721 0.7637 0.8839; neighbours 1 C at 1.08 Å
H ×4 at 0.5563 0.1432 0.8893; neighbours 1 C at 1.08 Å
H ×4 at 0.1171 0.5310 0.8022; neighbours 1 C at 1.08 Å
H ×4 at 0.3021 0.5394 0.9565; neighbours 1 C at 1.08 Å
H ×4 at 0.0236 0.8988 0.8226; neighbours 1 C at 1.08 Å
H ×4 at 0.2142 0.8915 0.9747; neighbours 1 C at 1.08 Å
C ×4 at 0.5919 0.6008 0.8211; neighbours 1 H at 1.08 Å, 1 N at 1.34 Å, 1 C at 1.38 Å
C ×2 at 0.5000 0.7831 0.7500; neighbours 3 C at 1.40–1.48 Å
C ×2 at 0.5000 0.9110 0.7500; neighbours 3 C at 1.39–1.48 Å
C ×4 at 0.5315 0.9734 0.8308; neighbours 1 H at 1.08 Å, 2 C at 1.38 Å
C ×4 at 0.5950 0.7207 0.8243; neighbours 1 H at 1.08 Å, 2 C at 1.38 Å
C ×4 at 0.5313 0.0932 0.8275; neighbours 1 H at 1.08 Å, 1 N at 1.34 Å, 1 C at 1.38 Å
C ×4 at 0.1312 0.6128 0.8378; neighbours 1 H at 1.08 Å, 2 C at 1.38 Å
C ×4 at 0.2362 0.6173 0.9249; neighbours 1 H at 1.08 Å, 1 N at 1.34 Å, 1 C at 1.38 Å
C ×4 at 0.0826 0.8165 0.8481; neighbours 1 H at 1.08 Å, 2 C at 1.39 Å
C ×4 at 0.0537 0.7149 0.7970; neighbours 3 C at 1.40–1.48 Å
C ×4 at 0.1901 0.8127 0.9350; neighbours 1 H at 1.08 Å, 1 N at 1.34 Å, 1 C at 1.39 Å
C ×4 at 0.9403 0.3043 0.8539; neighbours 2 N at 1.17–1.32 Å
N ×4 at 0.1100 0.1565 0.9207; neighbours 2 O at 1.23 Å, 1 N at 1.37 Å
N ×2 at 0.5000 0.5411 0.7500; neighbours 2 C at 1.34 Å, 1 Mn at 2.23 Å
N ×2 at 0.5000 0.1533 0.7500; neighbours 2 C at 1.34 Å, 1 Mn at 2.24 Å
N ×4 at 0.8072 0.3430 0.8072; neighbours 1 C at 1.17 Å, 1 Mn at 2.22 Å
N ×4 at 0.0987 0.2736 0.9075; neighbours 1 C at 1.32 Å, 1 N at 1.37 Å
N ×4 at 0.2680 0.7151 0.9732; neighbours 2 C at 1.34 Å
O ×4 at 0.4545 0.3560 0.8885; neighbours 2 H at 0.98 Å, 1 Mn at 2.17 Å
O ×4 at 0.2560 0.1219 0.9694; neighbours 1 N at 1.23 Å
O ×4 at 0.9804 0.0925 0.8852; neighbours 1 N at 1.23 Å
Volume 616.0 Å³ per formula unit, formation energy -5.31 eV per formula unit

KLaHf2O6
Space group Cm (No. 8), 20 atoms in the conventional cell
Cell: a = 8.119 Å, b = 8.081 Å, c = 5.782 Å, β = 134.32 °
K ×2 at 0.0034 0.0000 0.0030; neighbours 12 O at 2.61–3.20 Å
La ×2 at 0.5170 0.0000 0.0001; neighbours 12 O at 2.43–3.35 Å
Hf ×4 at 0.5019 0.7493 0.5002; neighbours 6 O at 2.06–2.10 Å
O ×4 at 0.2376 0.7218 0.9998; neighbours 2 Hf at 2.08 Å, 2 La at 2.53–3.19 Å, 2 K at 2.80–2.95 Å
O ×2 at 0.5132 0.0000 0.4165; neighbours 2 Hf at 2.10 Å, 2 La at 2.43–3.35 Å, 2 K at 2.91–3.00 Å
O ×2 at 0.9496 0.0000 0.5016; neighbours 2 Hf at 2.06 Å, 2 La at 2.55–3.31 Å, 2 K at 2.61–3.20 Å
O ×4 at 0.7684 0.6968 0.5390; neighbours 2 Hf at 2.06–2.10 Å, 2 La at 2.49–3.31 Å, 2 K at 2.73–3.11 Å
Volume 135.7 Å³ per formula unit, formation energy -35.82 eV per formula unit

ErHg
Space group Pm-3m (No. 221), 2 atoms in the conventional cell
Cell: a = 3.628 Å
Er ×1 at 0.5000 0.5000 0.5000; neighbours 8 Hg at 3.14 Å, 6 Er at 3.63 Å
Hg ×1 at 0.0000 0.0000 0.0000; neighbours 8 Er at 3.14 Å
Volume 47.8 Å³ per formula unit, formation energy -1.29 eV per formula unit

Ba2Ni3AlO8
Space group C2/m (No. 12), 28 atoms in the conventional cell
Cell: a = 5.501 Å, b = 5.341 Å, c = 10.984 Å, β = 96.31 °
Ba ×4 at 0.9618 0.5000 0.8228; neighbours 12 O at 2.67–3.10 Å
Al ×2 at 0.0000 0.5000 0.5000; neighbours 4 O at 1.85 Å
Ni ×4 at 0.4271 0.5000 0.6414; neighbours 5 O at 1.93–1.96 Å
Ni ×2 at 0.5000 0.5000 0.0000; neighbours 6 O at 1.92–1.99 Å
O ×8 at 0.1528 0.2662 0.6073; neighbours 1 Al at 1.85 Å, 2 Ni at 1.95 Å, 2 Ba at 2.97–3.10 Å
O ×4 at 0.7500 0.2500 0.0000; neighbours 2 Ni at 1.92 Å, 4 Ba at 2.72 Å
O ×4 at 0.4612 0.5000 0.8181; neighbours 2 Ni at 1.93–1.99 Å, 4 Ba at 2.67–2.75 Å
Volume 160.4 Å³ per formula unit, formation energy -26.26 eV per formula unit

CoTe2
Space group Pa-3 (No. 205), 12 atoms in the conventional cell
Cell: a = 6.277 Å
Co ×4 at 0.0000 0.0000 0.5000; neighbours 6 Te at 2.59 Å
Te ×8 at 0.6328 0.3672 0.8672; neighbours 3 Co at 2.59 Å, 1 Te at 2.89 Å
Volume 61.8 Å³ per formula unit, formation energy -0.81 eV per formula unit

Ag13Ga5
Space group Pm (No. 6), 18 atoms in the conventional cell
Cell: a = 7.684 Å, b = 2.881 Å, c = 13.305 Å, β = 90.01 °
Ga ×1 at 0.0005 0.5000 0.6667; neighbours 9 Ag at 2.66–2.85 Å, 2 Ga at 2.88 Å
Ga ×1 at 0.9983 0.0000 0.3331; neighbours 9 Ag at 2.72–2.81 Å, 2 Ga at 2.88 Å
Ga ×1 at 0.5016 0.0000 0.8339; neighbours 9 Ag at 2.72–2.81 Å, 2 Ga at 2.88 Å
Ga ×1 at 0.9998 0.5000 0.0004; neighbours 9 Ag at 2.66–2.87 Å, 2 Ga at 2.88 Å
Ga ×1 at 0.4999 0.5000 0.4994; neighbours 9 Ag at 2.66–2.86 Å, 2 Ga at 2.88 Å
Ag ×1 at 0.6848 0.0000 0.0118; neighbours 3 Ga at 2.75–2.82 Å, 10 Ag at 2.88–3.01 Å
Ag ×1 at 0.1801 0.0000 0.5163; neighbours 5 Ga at 2.81–2.86 Å, 8 Ag at 2.88–2.95 Å
Ag ×1 at 0.6390 0.0000 0.3367; neighbours 3 Ga at 2.76–2.81 Å, 10 Ag at 2.88–3.00 Å
Ag ×1 at 0.1365 0.0000 0.8316; neighbours 5 Ga at 2.81–2.87 Å, 8 Ag at 2.88–2.96 Å
Ag ×1 at 0.1786 0.0000 0.1512; neighbours 3 Ga at 2.79–2.83 Å, 10 Ag at 2.87–3.00 Å
Ag ×1 at 0.6808 0.0000 0.6523; neighbours 5 Ga at 2.78–2.85 Å, 8 Ag at 2.88–2.95 Å
Ag ×1 at 0.8488 0.5000 0.4869; neighbours 4 Ga at 2.66–2.75 Å, 8 Ag at 2.88–2.95 Å
Ag ×1 at 0.3449 0.5000 0.9813; neighbours 3 Ga at 2.66–2.72 Å, 9 Ag at 2.74–3.01 Å
Ag ×1 at 0.8528 0.5000 0.1819; neighbours 3 Ga at 2.67–2.72 Å, 9 Ag at 2.72–3.00 Å
Ag ×1 at 0.3491 0.5000 0.6812; neighbours 4 Ga at 2.68–2.75 Å, 8 Ag at 2.88–2.96 Å
Ag ×1 at 0.2990 0.5000 0.3366; neighbours 3 Ga at 2.66–2.72 Å, 9 Ag at 2.74–3.00 Å
Ag ×1 at 0.8055 0.5000 0.8321; neighbours 4 Ga at 2.66–2.74 Å, 8 Ag at 2.88–2.95 Å
Ag ×1 at 0.4999 0.5000 0.1666; neighbours 11 Ag at 2.72–2.89 Å
Volume 294.5 Å³ per formula unit, formation energy -1.00 eV per formula unit

CH9N4O4P
Space group P-1 (No. 2), 76 atoms in the conventional cell
Cell: a = 6.705 Å, b = 7.382 Å, c = 14.099 Å, α = 87.82 °, β = 81.95 °, γ = 81.45 °
P ×2 at 0.6877 0.0208 0.8708; neighbours 4 O at 1.50–1.58 Å
P ×2 at 0.2759 0.0076 0.6158; neighbours 4 O at 1.50–1.58 Å
H ×2 at 0.5636 0.1540 0.5052; neighbours 1 O at 1.01 Å
H ×2 at 0.9331 0.2758 0.6358; neighbours 1 N at 1.02 Å
H ×2 at 0.0661 0.7375 0.8570; neighbours 1 N at 1.02 Å
H ×2 at 0.3076 0.2818 0.8531; neighbours 1 N at 1.01 Å
H ×2 at 0.4688 0.9954 0.7315; neighbours 1 O at 1.01 Å
H ×2 at 0.0914 0.1695 0.3685; neighbours 1 N at 1.01 Å
H ×2 at 0.0335 0.9920 0.2362; neighbours 1 O at 1.01 Å
H ×2 at 0.6133 0.3833 0.2352; neighbours 1 N at 1.02 Å
H ×2 at 0.3158 0.2689 0.3555; neighbours 1 N at 1.01 Å
H ×2 at 0.3982 0.6479 0.2849; neighbours 1 N at 1.02 Å
H ×2 at 0.7748 0.3839 0.9150; neighbours 1 N at 1.01 Å
H ×2 at 0.5877 0.3611 0.6014; neighbours 1 N at 1.01 Å
H ×2 at 0.4216 0.6719 0.8712; neighbours 1 N at 1.02 Å
H ×2 at 0.2285 0.3788 0.0984; neighbours 1 N at 1.02 Å
H ×2 at 0.7838 0.3631 0.4065; neighbours 1 N at 1.01 Å
H ×2 at 0.2230 0.4011 0.6035; neighbours 1 N at 1.02 Å
H ×2 at 0.9192 0.8115 0.1217; neighbours 1 N at 1.01 Å
H ×2 at 0.5643 0.1543 0.0058; neighbours 1 O at 1.00 Å
C ×2 at 0.0503 0.4656 0.8768; neighbours 3 N at 1.33 Å
C ×2 at 0.9441 0.5519 0.6296; neighbours 3 N at 1.32–1.34 Å
N ×2 at 0.8524 0.3886 0.1362; neighbours 1 H at 1.02 Å, 1 C at 1.33 Å, 1 N at 1.40 Å
N ×2 at 0.6413 0.4171 0.1646; neighbours 2 H at 1.02 Å, 1 N at 1.40 Å
N ×2 at 0.1553 0.2983 0.8737; neighbours 2 H at 1.01 Å, 1 C at 1.33 Å
N ×2 at 0.1624 0.2821 0.3646; neighbours 2 H at 1.01 Å, 1 C at 1.32 Å
N ×2 at 0.8522 0.4712 0.3798; neighbours 2 H at 1.01 Å, 1 C at 1.34 Å
N ×2 at 0.1488 0.5959 0.3654; neighbours 1 H at 1.02 Å, 1 C at 1.33 Å, 1 N at 1.40 Å
N ×2 at 0.6379 0.4252 0.6538; neighbours 2 H at 1.01 Å, 1 N at 1.40 Å
N ×2 at 0.1519 0.5083 0.1070; neighbours 2 H at 1.01 Å, 1 C at 1.33 Å
O ×2 at 0.3808 0.1544 0.0882; neighbours 1 P at 1.50 Å
O ×2 at 0.5912 0.0887 0.3078; neighbours 1 H at 1.01 Å, 1 P at 1.58 Å
O ×2 at 0.6402 0.8239 0.4252; neighbours 1 P at 1.50 Å
O ×2 at 0.9243 0.9844 0.8340; neighbours 1 H at 1.01 Å, 1 P at 1.58 Å
O ×2 at 0.5737 0.1136 0.7939; neighbours 1 P at 1.50 Å
O ×2 at 0.6844 0.1574 0.9548; neighbours 1 H at 1.00 Å, 1 P at 1.58 Å
O ×2 at 0.9462 0.9633 0.3436; neighbours 1 P at 1.51 Å
O ×2 at 0.6984 0.1440 0.4626; neighbours 1 H at 1.01 Å, 1 P at 1.58 Å
Volume 170.8 Å³ per formula unit, formation energy -15.40 eV per formula unit

Li4Ni7O12
Space group P1 (No. 1), 69 atoms in the conventional cell
Cell: a = 4.923 Å, b = 9.547 Å, c = 13.047 Å, α = 80.45 °, β = 79.40 °, γ = 85.37 °
Li: neighbours 6 O at 1.96–2.30 Å
Ni: neighbours 6 O at 1.84–2.10 Å
O: neighbours 3 to 4 Ni at 1.84–2.10 Å, 1 to 3 Li at 1.96–2.30 Å
Volume 197.9 Å³ per formula unit, formation energy -32.06 eV per formula unit